## Nb2O5 with oxides of the lanthanides (computed, ±0.2 eV)

element  reaction                     energy per formula unit of product (eV)  change in volume (%)
La       La2O3 + 3 Nb2O5 → 2 LaNb3O9  -0.86                                    10.6
Ce       Ce2O3 + 3 Nb2O5 → 2 CeNb3O9  -0.79                                    9.3
Pr       Pr2O3 + 3 Nb2O5 → 2 PrNb3O9  -1.21                                    -0.9
Nd       Nd2O3 + 3 Nb2O5 → 2 NdNb3O9  -1.18                                    -1.0